Crystal structures (computed, ±0.05 eV/atom)

### Mg6ZnCdO8
Space group P4/mmm (No. 123), 16 atoms in the conventional cell
Cell: a = 4.292 Å, c = 8.542 Å
Mg ×1; neighbours 6 O at 2.12–2.15 Å
Mg ×1; neighbours 6 O at 2.00–2.15 Å
Mg ×4; neighbours 6 O at 2.09–2.18 Å
Zn ×1; neighbours 6 O at 2.15 Å
Cd ×1; neighbours 6 O at 2.15–2.27 Å
O ×2; neighbours 5 Mg at 2.12–2.15 Å, 1 Zn at 2.15 Å
O ×2; neighbours 5 Mg at 2.00–2.15 Å, 1 Cd at 2.27 Å
O ×2; neighbours 2 Cd at 2.15 Å, 2 Zn at 2.15 Å, 2 Mg at 2.18 Å
O ×2; neighbours 6 Mg at 2.09–2.15 Å
Volume 157.4 Å³ per formula unit, formation energy -2.661 eV/atom
Same arrangement of atoms: CaMg6CrO8, Mg6CoMnO8, Mg6CoFeO8, Mg6YTiO8

---

### Mg2CdPb
Space group I4/mmm (No. 139), 8 atoms in the conventional cell
Cell: a = 4.620 Å, c = 8.584 Å
Mg ×4; neighbours 4 Cd at 3.15 Å, 4 Pb at 3.15 Å, 4 Mg at 3.27 Å
Cd ×2; neighbours 8 Mg at 3.15 Å, 4 Pb at 3.27 Å
Pb ×2; neighbours 8 Mg at 3.15 Å, 4 Cd at 3.27 Å
Volume 91.6 Å³ per formula unit, formation energy -0.065 eV/atom
Same arrangement of atoms: Pd2PtCd, NiPt2Ga, FeRh2Sb, Mg2ZnGa


Crystal structures (±1.2 kcal/mol per atom)

### Mg2PdCd
Space group Imm2 (No. 44), 8 atoms in the conventional cell
Cell: a = 3.876 Å, b = 4.150 Å, c = 8.728 Å
Mg ×2 at 0.0000 0.5000 0.4999; neighbours 4 Pd at 2.84 Å, 4 Cd at 2.95–2.98 Å, 4 Mg at 2.96 Å
Mg ×2 at 0.0000 0.0000 0.2574; neighbours 4 Cd at 2.84 Å, 4 Pd at 2.85–3.08 Å, 4 Mg at 2.96 Å
Cd ×2 at 0.5000 0.5000 0.2457; neighbours 8 Mg at 2.84–2.98 Å, 4 Pd at 2.91–3.02 Å
Pd ×2 at 0.5000 0.0000 0.4969; neighbours 8 Mg at 2.84–3.08 Å, 4 Cd at 2.91–3.02 Å
Volume 70.2 Å³ per formula unit, formation energy −37 kcal/mol

### Mg2PdCd
Space group Fm-3m (No. 225), 16 atoms in the conventional cell
Cell: a = 6.545 Å
Mg ×8 at 0.2500 0.7500 0.7500; neighbours 4 Cd at 2.83 Å, 4 Pd at 2.83 Å, 6 Mg at 3.27 Å
Cd ×4 at 0.0000 0.0000 0.0000; neighbours 8 Mg at 2.83 Å, 6 Pd at 3.27 Å
Pd ×4 at 0.5000 0.5000 0.5000; neighbours 8 Mg at 2.83 Å, 6 Cd at 3.27 Å
Volume 70.1 Å³ per formula unit, formation energy −37 kcal/mol

### MgPd2Cd
Space group Fm-3m (No. 225), 16 atoms in the conventional cell
Cell: a = 6.347 Å
Mg ×4 at 0.5000 0.5000 0.0000; neighbours 8 Pd at 2.75 Å, 6 Cd at 3.17 Å
Cd ×4 at 0.0000 0.5000 0.0000; neighbours 8 Pd at 2.75 Å, 6 Mg at 3.17 Å
Pd ×8 at 0.7500 0.7500 0.2500; neighbours 4 Mg at 2.75 Å, 4 Cd at 2.75 Å, 6 Pd at 3.17 Å
Volume 63.9 Å³ per formula unit, formation energy −58 kcal/mol

### MgPrCd2
Space group Fm-3m (No. 225), 16 atoms in the conventional cell
Cell: a = 7.260 Å
Pr ×4 at 0.0000 0.0000 0.5000; neighbours 8 Cd at 3.14 Å, 6 Mg at 3.63 Å
Mg ×4 at 0.5000 0.0000 0.5000; neighbours 8 Cd at 3.14 Å, 6 Pr at 3.63 Å
Cd ×8 at 0.2500 0.7500 0.2500; neighbours 4 Mg at 3.14 Å, 4 Pr at 3.14 Å
Volume 95.7 Å³ per formula unit, formation energy −32 kcal/mol

### MgPt2Cd
Space group P4/mmm (No. 123), 4 atoms in the conventional cell
Cell: a = 4.144 Å, c = 3.704 Å
Mg ×1 at 0.5000 0.5000 0.5000; neighbours 8 Pt at 2.78 Å, 4 Cd at 2.93 Å
Cd ×1 at 0.0000 0.0000 0.5000; neighbours 8 Pt at 2.78 Å, 4 Mg at 2.93 Å
Pt ×2 at 0.5000 0.0000 0.0000; neighbours 4 Mg at 2.78 Å, 4 Cd at 2.78 Å, 4 Pt at 2.93 Å
Volume 63.6 Å³ per formula unit, formation energy −55 kcal/mol

### RbMg6Cd
Space group Pm (No. 6), 16 atoms in the conventional cell
Cell: a = 5.806 Å, b = 4.974 Å, c = 15.624 Å, β = 92.40 °
Rb ×1 at 0.8333 0.5000 0.2567; neighbours 12 Mg at 3.62–4.03 Å, 2 Cd at 3.71 Å, 2 Rb at 4.97 Å
Rb ×1 at 0.8334 0.5000 0.7572; neighbours 12 Mg at 3.60–4.05 Å, 2 Cd at 3.71 Å, 2 Rb at 4.97 Å
Mg ×1 at 0.3383 0.5000 0.4007; neighbours 2 Cd at 2.96 Å, 7 Mg at 3.12–3.44 Å, 2 Rb at 3.62–3.72 Å
Mg ×1 at 0.8184 0.5000 0.4981; neighbours 8 Mg at 3.06–3.44 Å, 2 Cd at 3.06 Å, 2 Rb at 3.78–4.05 Å
Mg ×1 at 0.3129 0.5000 0.6043; neighbours 9 Mg at 3.13–3.43 Å, 2 Rb at 3.74–3.77 Å
Mg ×1 at 0.1227 0.0000 0.4909; neighbours 8 Mg at 3.06–3.32 Å, 2 Cd at 3.17 Å
Mg ×1 at 0.6371 0.0000 0.5922; neighbours 1 Cd at 2.85 Å, 7 Mg at 3.05–3.32 Å, 2 Rb at 3.73 Å
Mg ×1 at 0.3358 0.0000 0.7475; neighbours 1 Cd at 2.92 Å, 5 Mg at 3.05–3.45 Å, 4 Rb at 3.81–3.84 Å
Mg ×1 at 0.3357 0.5000 0.9007; neighbours 2 Cd at 2.95 Å, 7 Mg at 3.11–3.45 Å, 2 Rb at 3.60–3.73 Å
Mg ×1 at 0.8144 0.5000 0.9983; neighbours 8 Mg at 3.05–3.45 Å, 2 Cd at 3.07 Å, 2 Rb at 3.77–4.03 Å
Mg ×1 at 0.3095 0.5000 0.1042; neighbours 9 Mg at 3.12–3.43 Å, 2 Rb at 3.72–3.78 Å
Mg ×1 at 0.1177 0.0000 0.9902; neighbours 8 Mg at 3.05–3.32 Å, 2 Cd at 3.16 Å
Mg ×1 at 0.6313 0.0000 0.0918; neighbours 1 Cd at 2.85 Å, 7 Mg at 3.05–3.32 Å, 2 Rb at 3.73 Å
Mg ×1 at 0.3365 0.0000 0.2489; neighbours 1 Cd at 2.92 Å, 5 Mg at 3.05–3.44 Å, 4 Rb at 3.81–3.84 Å
Cd ×1 at 0.6137 0.0000 0.4095; neighbours 8 Mg at 2.85–3.17 Å, 2 Rb at 3.71 Å
Cd ×1 at 0.6092 0.0000 0.9090; neighbours 8 Mg at 2.85–3.17 Å, 2 Rb at 3.71 Å
Volume 225.4 Å³ per formula unit, formation energy 23 kcal/mol

### RbMg14Cd
Space group P-6m2 (No. 187), 16 atoms in the conventional cell
Cell: a = 6.538 Å, c = 10.632 Å
Rb ×1 at 0.6667 0.3333 0.0000; neighbours 12 Mg at 3.27–3.45 Å
Mg ×3 at 0.6768 0.8384 0.0000; neighbours 10 Mg at 3.17–3.40 Å, 2 Rb at 3.27 Å
Mg ×3 at 0.6571 0.8285 0.5000; neighbours 10 Mg at 3.10–3.36 Å, 2 Cd at 3.27 Å
Mg ×6 at 0.8367 0.1633 0.2689; neighbours 10 Mg at 3.10–3.40 Å, 1 Cd at 3.12 Å, 1 Rb at 3.45 Å
Mg ×2 at 0.3333 0.6667 0.2415; neighbours 12 Mg at 3.22–3.30 Å
Cd ×1 at 0.6667 0.3333 0.5000; neighbours 12 Mg at 3.12–3.27 Å
Volume 393.5 Å³ per formula unit, formation energy 48 kcal/mol

### MgRh2Cd
Space group Cm (No. 8), 8 atoms in the conventional cell
Cell: a = 10.011 Å, b = 2.899 Å, c = 4.681 Å, β = 112.78 °
Mg ×2 at 0.2632 0.0000 0.8190; neighbours 7 Rh at 2.71–2.83 Å, 4 Cd at 2.87–3.40 Å, 2 Mg at 2.90 Å
Cd ×2 at 0.9874 0.5000 0.4285; neighbours 7 Rh at 2.73–2.80 Å, 4 Mg at 2.87–3.40 Å, 2 Cd at 2.90 Å
Rh ×2 at 0.2354 0.5000 0.3112; neighbours 5 Rh at 2.65–3.18 Å, 4 Mg at 2.71–2.83 Å, 3 Cd at 2.74–2.77 Å
Rh ×2 at 0.0141 0.0000 0.9413; neighbours 5 Rh at 2.65–3.18 Å, 4 Cd at 2.73–2.80 Å, 3 Mg at 2.76 Å
Volume 62.6 Å³ per formula unit, formation energy −22 kcal/mol